Relaxed crystal structure (computed, ±0.03 eV/atom)

### K3Ti4Si3O20
Space group Cm (No. 8), 60 atoms in the conventional cell
Cell: a = 10.987 Å, b = 10.841 Å, c = 7.744 Å, β = 90.66 °
K ×4; neighbours 10 O at 2.87–3.53 Å
K ×2; neighbours 11 O at 2.92–3.49 Å
Ti ×2; neighbours 6 O at 1.82–2.41 Å
Ti ×2; neighbours 6 O at 1.86–2.05 Å
Ti ×4; neighbours 6 O at 1.83–2.21 Å
Si ×4; neighbours 4 O at 1.62–1.64 Å
Si ×2; neighbours 4 O at 1.61–1.65 Å
O ×2; neighbours 1 Si at 1.65 Å, 1 Ti at 1.82 Å, 2 K at 3.00 Å
O ×4; neighbours 1 Si at 1.62 Å, 1 Ti at 1.88 Å, 2 K at 2.92–3.42 Å
O ×2; neighbours 1 Si at 1.61 Å, 1 Ti at 1.87 Å, 2 K at 3.53 Å
O ×4; neighbours 1 Si at 1.62 Å, 1 Ti at 1.86 Å, 1 K at 3.49 Å
O ×4; neighbours 1 Si at 1.62 Å, 1 Ti at 1.88 Å, 2 K at 2.96–3.28 Å
O ×4; neighbours 1 Si at 1.64 Å, 1 Ti at 1.83 Å, 2 K at 2.96–2.98 Å
O ×4; neighbours 1 Si at 1.62 Å, 1 Ti at 1.88 Å, 2 K at 2.87–3.35 Å
O ×2; neighbours 3 Ti at 1.97–2.03 Å
O ×2; neighbours 1 O at 1.32 Å, 3 Ti at 2.21–2.41 Å
O ×4; neighbours 3 Ti at 1.95–2.05 Å
O ×2; neighbours 2 K at 3.00 Å
O ×2; neighbours 1 O at 1.32 Å, 3 K at 3.06–3.31 Å
O ×4; neighbours 2 K at 3.00–3.02 Å
Volume 461.2 Å³ per formula unit, formation energy -2.325 eV/atom

* * *

Relaxed crystal structures (±0.04 eV per atom)

K2TiSi6O15
Space group P-1 (No. 2), 24 atoms in the conventional cell
Cell: a = 6.877 Å, b = 7.250 Å, c = 7.449 Å, α = 99.24 °, β = 105.75 °, γ = 112.97 °
K ×2; neighbours 11 O at 2.78–3.53 Å
Ti ×1; neighbours 6 O at 1.93–1.97 Å
Si ×2; neighbours 4 O at 1.59–1.63 Å
Si ×2; neighbours 4 O at 1.58–1.64 Å
Si ×2; neighbours 4 O at 1.58–1.64 Å
O ×2; neighbours 2 Si at 1.63 Å, 2 K at 2.98–3.47 Å
O ×2; neighbours 2 Si at 1.62 Å, 2 K at 2.95–3.09 Å
O ×2; neighbours 1 Si at 1.58 Å, 1 Ti at 1.93 Å, 1 K at 2.80 Å
O ×2; neighbours 2 Si at 1.62 Å, 1 K at 2.94 Å
O ×2; neighbours 1 Si at 1.59 Å, 1 Ti at 1.97 Å, 2 K at 2.78–2.90 Å
O ×1; neighbours 2 Si at 1.61 Å, 2 K at 3.53 Å
O ×2; neighbours 2 Si at 1.62 Å, 1 K at 2.96 Å
O ×2; neighbours 1 Si at 1.58 Å, 1 Ti at 1.94 Å, 1 K at 3.36 Å
Volume 313.8 Å³ per formula unit, formation energy -74.65 eV per formula unit

KTiSi3O11
Space group P2_1/c (No. 14), 64 atoms in the conventional cell
Cell: a = 7.166 Å, b = 9.442 Å, c = 12.829 Å, β = 93.05 °
K ×4; neighbours 10 O at 2.66–3.50 Å
Ti ×4; neighbours 6 O at 1.85–2.15 Å
Si ×4; neighbours 4 O at 1.60–1.64 Å
Si ×4; neighbours 4 O at 1.59–1.66 Å
Si ×4; neighbours 4 O at 1.60–1.63 Å
O ×4; neighbours 1 Si at 1.66 Å, 1 Ti at 2.15 Å, 1 K at 3.28 Å
O ×4; neighbours 1 Si at 1.61 Å, 1 Ti at 1.85 Å, 1 K at 2.85 Å
O ×4; neighbours 2 Si at 1.63 Å, 1 K at 2.68 Å
O ×4; neighbours 2 Si at 1.63 Å, 2 K at 3.32–3.50 Å
O ×4; neighbours 1 Si at 1.62 Å, 1 Ti at 2.01 Å
O ×4; neighbours 1 K at 2.87 Å
O ×4; neighbours 1 Si at 1.60 Å, 1 Ti at 1.90 Å, 1 K at 3.43 Å
O ×4; neighbours 1 Si at 1.60 Å, 1 Ti at 1.91 Å, 1 K at 2.75 Å
O ×4
O ×4; neighbours 2 Si at 1.62–1.64 Å, 1 K at 3.27 Å
O ×4; neighbours 1 Si at 1.59 Å, 1 Ti at 1.93 Å, 1 K at 2.66 Å
Volume 216.7 Å³ per formula unit, formation energy -35.33 eV per formula unit

K3U3Si2O13
Space group P-62c (No. 190), 42 atoms in the conventional cell
Cell: a = 9.536 Å, c = 8.364 Å
K ×6; neighbours 11 O at 2.85–3.29 Å
U ×6; neighbours 6 O at 2.09–2.19 Å
Si ×4; neighbours 4 O at 1.61–1.63 Å
O ×6; neighbours 2 U at 2.09 Å, 2 K at 3.22–3.23 Å
O ×12; neighbours 1 Si at 1.61 Å, 1 U at 2.19 Å, 3 K at 2.85–3.29 Å
O ×6; neighbours 2 U at 2.13 Å, 2 K at 2.94 Å
O ×2; neighbours 2 Si at 1.63 Å, 3 K at 3.22 Å
Volume 329.4 Å³ per formula unit, formation energy -67.20 eV per formula unit